Crystal structures (computed, machine-learned potential, ±0.07 eV per atom)

HfPd2
Space group I4/mmm (No. 139), 6 atoms in the conventional cell
Cell: a = 3.382 Å, c = 8.621 Å
Hf ×2 at 0.5000 0.5000 0.5000
Pd ×4 at 0.5000 0.5000 0.8376
Volume 49.3 Å³ per formula unit, formation energy -2.62 eV per formula unit

Co4SnN4
Space group P-1 (No. 2), 18 atoms in the conventional cell
Cell: a = 5.308 Å, b = 5.508 Å, c = 7.341 Å, α = 92.38 °, β = 93.79 °, γ = 110.79 °
Co ×2 at 0.3550 0.2039 0.2287
Co ×2 at 0.0831 0.8324 0.9515
Co ×2 at 0.1364 0.9074 0.5951
Co ×2 at 0.2109 0.4761 0.6099
Sn ×2 at 0.6239 0.3208 0.8217
N ×2 at 0.7512 0.7984 0.5367
N ×2 at 0.2594 0.1885 0.9818
N ×2 at 0.2906 0.7633 0.7839
N ×2 at 0.1654 0.6755 0.4227
Volume 99.9 Å³ per formula unit, formation energy 3.53 eV per formula unit

NbS
Space group P6_3/mmc (No. 194), 4 atoms in the conventional cell
Cell: a = 3.277 Å, c = 6.613 Å
Nb ×2 at 0.0000 0.0000 0.5000
S ×2 at 0.6667 0.3333 0.7500
Volume 30.8 Å³ per formula unit, formation energy -2.26 eV per formula unit

BaTh2S5
Space group P2_1/c (No. 14), 32 atoms in the conventional cell
Cell: a = 8.582 Å, b = 7.607 Å, c = 12.040 Å, β = 90.41 °
Ba ×4 at 0.5094 0.5511 0.8316
Th ×4 at 0.0019 0.5217 0.8215
Th ×4 at 0.2481 0.5697 0.5092
S ×4 at 0.0405 0.1614 0.8994
S ×4 at 0.2122 0.9521 0.5019
S ×4 at 0.2164 0.3328 0.6876
S ×4 at 0.2277 0.8084 0.7835
S ×4 at 0.5375 0.6770 0.5779
Volume 196.5 Å³ per formula unit, formation energy -19.18 eV per formula unit

NpGa4
Space group Imma (No. 74), 20 atoms in the conventional cell
Cell: a = 4.374 Å, b = 6.198 Å, c = 13.646 Å
Np ×4 at 0.5000 0.2500 0.3885
Ga ×4 at 0.0000 0.5000 0.5000
Ga ×4 at 0.0000 0.7500 0.1084
Ga ×8 at 0.5000 0.9691 0.1989
Volume 92.5 Å³ per formula unit, formation energy -1.86 eV per formula unit

Na3FeO3
Space group Cc (No. 9), 56 atoms in the conventional cell
Cell: a = 13.153 Å, b = 10.658 Å, c = 6.092 Å, β = 116.84 °
Na ×4 at 0.7280 0.4752 0.6189
Na ×4 at 0.0901 0.7360 0.4857
Na ×4 at 0.2450 0.5222 0.0316
Na ×4 at 0.9895 0.9732 0.7758
Na ×4 at 0.8493 0.7886 0.9979
Na ×4 at 0.9794 0.5446 0.0492
Fe ×4 at 0.1155 0.7630 0.0450
Fe ×4 at 0.8612 0.2611 0.9672
O ×4 at 0.9608 0.2679 0.3091
O ×4 at 0.7074 0.3027 0.8876
O ×4 at 0.9076 0.6255 0.2970
O ×4 at 0.1649 0.3766 0.7451
O ×4 at 0.3697 0.4018 0.3674
O ×4 at 0.6141 0.3987 0.2298
Volume 95.3 Å³ per formula unit, formation energy -11.98 eV per formula unit

DyCl3
Space group Cmcm (No. 63), 16 atoms in the conventional cell
Cell: a = 3.821 Å, b = 11.724 Å, c = 8.422 Å
Dy ×4 at 0.0000 0.2427 0.2500
Cl ×4 at 0.5000 0.0856 0.2500
Cl ×8 at 0.0000 0.1480 0.9336
Volume 94.3 Å³ per formula unit, formation energy -10.50 eV per formula unit

CaFeO3
Space group Pnma (No. 62), 20 atoms in the conventional cell
Cell: a = 5.319 Å, b = 7.480 Å, c = 5.283 Å
Ca ×4 at 0.0364 0.2500 0.0065
Fe ×4 at 0.5000 0.0000 0.0000
O ×8 at 0.7135 0.5336 0.7138
O ×4 at 0.4890 0.2500 0.9356
Volume 52.5 Å³ per formula unit, formation energy -11.16 eV per formula unit